# Relaxed crystal structures (calculated, ±0.03 eV per atom)

Ba2Bi4Ti5O18
Space group Cc (No. 9), 116 atoms in the conventional cell
Cell: a = 5.539 Å, b = 49.005 Å, c = 5.529 Å, β = 90.98 °
Ba ×4 at 0.7622 0.8750 0.4905
Ba ×4 at 0.7622 0.7084 0.5005
Ti ×4 at 0.2599 0.6653 0.4860
Ti ×4 at 0.2752 0.8340 0.5023
Ti ×4 at 0.2610 0.5803 0.4990
Ti ×4 at 0.2574 0.9200 0.4763
Ti ×4 at 0.2649 0.7497 0.4984
Bi ×4 at 0.6650 0.9749 0.4948
Bi ×4 at 0.6644 0.5254 0.4964
Bi ×4 at 0.7722 0.6151 0.4505
Bi ×4 at 0.8159 0.7941 0.4516
O ×4 at 0.4787 0.6696 0.7816
O ×4 at 0.4918 0.8321 0.2614
O ×4 at 0.4842 0.7505 0.7783
O ×4 at 0.4883 0.7496 0.2725
O ×4 at 0.4651 0.9999 0.7419
O ×4 at 0.9644 1.0000 0.2425
O ×4 at 0.2730 0.5445 0.4922
O ×4 at 0.2722 0.9557 0.4844
O ×4 at 0.2457 0.6282 0.4927
O ×4 at 0.2597 0.8719 0.5389
O ×4 at 0.5039 0.9129 0.7516
O ×4 at 0.5244 0.5868 0.2613
O ×4 at 0.5092 0.5871 0.7452
O ×4 at 0.4987 0.9131 0.2349
O ×4 at 0.2567 0.7098 0.5541
O ×4 at 0.2116 0.7905 0.5013
O ×4 at 0.5057 0.8292 0.7542
O ×4 at 0.4976 0.6694 0.2646
Volume 375.1 Å³ per formula unit, formation energy -76.18 eV per formula unit

Tl2Ba2Bi3O10
Space group P1 (No. 1), 17 atoms in the conventional cell
Cell: a = 3.800 Å, b = 3.823 Å, c = 20.016 Å, α = 89.97 °, β = 89.93 °, γ = 90.00 °
Ba ×1 at 0.7061 0.7392 0.2987
Ba ×1 at 0.2030 0.2378 0.7005
Tl ×1 at 0.2051 0.2239 0.4431
Tl ×1 at 0.7043 0.7234 0.5561
Bi ×1 at 0.7017 0.7375 0.8419
Bi ×1 at 0.2070 0.2399 0.1575
Bi ×1 at 0.7057 0.2368 0.9999
O ×1 at 0.2023 0.7375 0.7917
O ×1 at 0.7034 0.7382 0.6548
O ×1 at 0.7024 0.2376 0.7921
O ×1 at 0.2044 0.3068 0.5437
O ×1 at 0.7055 0.7366 0.0485
O ×1 at 0.2067 0.7395 0.2069
O ×1 at 0.2059 0.2392 0.3444
O ×1 at 0.7066 0.2394 0.2078
O ×1 at 0.7051 0.8070 0.4555
O ×1 at 0.2059 0.2369 0.9500
Volume 290.8 Å³ per formula unit, formation energy -24.06 eV per formula unit

TlBa2Bi2O7
Space group Imm2 (No. 44), 24 atoms in the conventional cell
Cell: a = 3.854 Å, b = 28.274 Å, c = 3.860 Å
Ba ×4 at 0.0000 0.0985 0.4968
Tl ×2 at 0.5000 0.0000 0.9476
Bi ×4 at 0.5000 0.2008 0.9946
O ×2 at 0.0000 0.0000 0.5837
O ×4 at 0.5000 0.1672 0.4945
O ×4 at 0.0000 0.1670 0.9945
O ×4 at 0.5000 0.0709 0.0040
Volume 210.3 Å³ per formula unit, formation energy -19.23 eV per formula unit

Ba2BiVO6
Space group P1 (No. 1), 40 atoms in the conventional cell
Cell: a = 8.085 Å, b = 8.365 Å, c = 9.229 Å, α = 88.41 °, β = 86.75 °, γ = 88.70 °
Ba ×1 at 0.5043 0.4855 0.4791
Ba ×1 at 0.9931 0.9826 0.9843
Ba ×1 at 0.0095 0.0155 0.5247
Ba ×1 at 0.0120 0.5253 0.0101
Ba ×1 at 0.5028 0.0010 0.9868
Ba ×1 at 0.5052 0.5150 0.0240
Ba ×1 at 0.4961 0.0133 0.5073
Ba ×1 at 0.9926 0.4793 0.4781
V ×1 at 0.7446 0.2700 0.7604
V ×1 at 0.7461 0.7594 0.2630
V ×1 at 0.2498 0.2467 0.2288
V ×1 at 0.2619 0.7416 0.7410
Bi ×1 at 0.2529 0.7709 0.2573
Bi ×1 at 0.2519 0.2493 0.7487
Bi ×1 at 0.7482 0.7627 0.7507
Bi ×1 at 0.7695 0.2476 0.2472
O ×1 at 0.7255 0.2276 0.4664
O ×1 at 0.7615 0.7675 0.4463
O ×1 at 0.2700 0.2776 0.5269
O ×1 at 0.2503 0.7216 0.5584
O ×1 at 0.7057 0.4627 0.6985
O ×1 at 0.3026 0.5507 0.8045
O ×1 at 0.7712 0.5033 0.2520
O ×1 at 0.2209 0.4577 0.2342
O ×1 at 0.5223 0.2091 0.7496
O ×1 at 0.4702 0.2579 0.2380
O ×1 at 0.4816 0.8081 0.7518
O ×1 at 0.5173 0.7019 0.2557
O ×1 at 0.7603 0.2913 0.9426
O ×1 at 0.7326 0.7277 0.9720
O ×1 at 0.2244 0.2123 0.0509
O ×1 at 0.2716 0.7859 0.0355
O ×1 at 0.7784 0.0137 0.7673
O ×1 at 0.2239 0.9989 0.7422
O ×1 at 0.7025 0.9538 0.2123
O ×1 at 0.2746 0.0172 0.3012
O ×1 at 0.9549 0.2627 0.6939
O ×1 at 0.0327 0.2237 0.3084
O ×1 at 0.0496 0.7479 0.8024
O ×1 at 0.9550 0.7534 0.1977
Volume 155.7 Å³ per formula unit, formation energy -25.01 eV per formula unit

Ba2BiVO6
Space group P1 (No. 1), 10 atoms in the conventional cell
Cell: a = 5.890 Å, b = 5.917 Å, c = 5.991 Å, α = 118.12 °, β = 91.09 °, γ = 119.52 °
Ba ×1 at 0.2382 0.4689 0.7120
Ba ×1 at 0.7388 0.4674 0.2136
V ×1 at 0.4906 0.9721 0.4685
Bi ×1 at 0.9864 0.9655 0.9544
O ×1 at 0.2833 0.5699 0.2991
O ×1 at 0.7408 0.4803 0.7439
O ×1 at 0.2723 0.0088 0.7450
O ×1 at 0.7341 0.0216 0.3041
O ×1 at 0.7298 0.0180 0.7486
O ×1 at 0.2856 0.0275 0.3107
Volume 151.4 Å³ per formula unit, formation energy -24.85 eV per formula unit

Ba2BiWO6
Space group P1 (No. 1), 40 atoms in the conventional cell
Cell: a = 8.485 Å, b = 8.671 Å, c = 9.001 Å, α = 84.73 °, β = 87.85 °, γ = 88.82 °
Ba ×1 at 0.4731 0.4797 0.5173
Ba ×1 at 0.9857 0.9805 0.0005
Ba ×1 at 0.0284 0.0022 0.4777
Ba ×1 at 0.5101 0.9928 0.0060
Ba ×1 at 0.9998 0.5153 0.9662
Ba ×1 at 0.5343 0.5117 0.9619
Ba ×1 at 0.0090 0.4873 0.4899
Ba ×1 at 0.5197 1.0000 0.4956
Bi ×1 at 0.7144 0.7146 0.2750
Bi ×1 at 0.2578 0.7878 0.7416
Bi ×1 at 0.7609 0.2341 0.7170
Bi ×1 at 0.2741 0.2793 0.2165
W ×1 at 0.2380 0.2376 0.7701
W ×1 at 0.7493 0.2648 0.2350
W ×1 at 0.2563 0.7432 0.2493
W ×1 at 0.7667 0.7622 0.7338
O ×1 at 0.2881 0.1914 0.5746
O ×1 at 0.7211 0.2634 0.4821
O ×1 at 0.1743 0.7287 0.4453
O ×1 at 0.7818 0.8154 0.5256
O ×1 at 0.4383 0.2654 0.8297
O ×1 at 0.5450 0.7324 0.7285
O ×1 at 0.5198 0.1996 0.2501
O ×1 at 0.4809 0.7464 0.3640
O ×1 at 0.2014 0.4470 0.7156
O ×1 at 0.2772 0.4974 0.3073
O ×1 at 0.8116 0.5533 0.7282
O ×1 at 0.6509 0.4753 0.2343
O ×1 at 0.1251 0.2475 0.9535
O ×1 at 0.7554 0.2739 0.0314
O ×1 at 0.3954 0.7213 0.0899
O ×1 at 0.7523 0.7468 0.9488
O ×1 at 0.0007 0.1960 0.6888
O ×1 at 0.9791 0.8242 0.7484
O ×1 at 0.9450 0.3437 0.2527
O ×1 at 0.0716 0.7123 0.1586
O ×1 at 0.2570 0.0107 0.8455
O ×1 at 0.2464 0.9551 0.2241
O ×1 at 0.7002 0.0014 0.7540
O ×1 at 0.8038 0.0583 0.2655
Volume 164.7 Å³ per formula unit, formation energy -24.11 eV per formula unit